## Relaxed crystal structure (calculated, machine-learned potential, ±0.7 kcal/mol per atom)

NiAl2Cl8
Space group C2/c (No. 15), 44 atoms in the conventional cell
Cell: a = 16.623 Å, b = 7.599 Å, c = 11.408 Å, β = 131.27 °
Al ×8 at 0.9131 0.2496 0.4659
Ni ×4 at 0.5000 0.4978 0.7500
Cl ×8 at 0.6599 0.9836 0.0524
Cl ×8 at 0.5865 0.2634 0.7228
Cl ×8 at 0.5725 0.7213 0.6915
Cl ×8 at 0.3437 0.4843 0.9778
Volume 270.8 Å³ per formula unit, formation energy -409 kcal/mol

## Numbers of Cl neighbours of Al, 171 sites with Cl alone

| neighbours | share |
| --- | --- |
| 4 | 78% |
| 6 | 18% |
| 3 | 4% |

## Mixtures of solids and their lowest-energy products at 0 K

2 AlCl3 + BaCl2 -> BaAl2Cl8
Formation energies (kJ/mol): AlCl3 -711; BaCl2 -865; BaAl2Cl8 -2319.
ΔE = 1×(-2319) − 2×(-711) − 1×(-865) = -32 ± 8 kJ/mol

WCl6 + MoCl6: no products of lower energy found

SiCl4 + 4 K -> Si + 4 KCl
Formation energies (kJ/mol): SiCl4 -714.12; K 0.00; Si 0.00; KCl -436.90.
ΔE = 1×(0.00) + 4×(-436.90) − 1×(-714.12) − 4×(0.00) ≈ -1033 ± 17 kJ/mol

H2O + RuO2: no products of lower energy found